# Crystal structures (computed, ±0.05 eV/atom)

### Li3V5O12
Space group P1 (No. 1), 20 atoms in the conventional cell
Cell: a = 4.926 Å, b = 5.283 Å, c = 7.284 Å, α = 95.88 °, β = 90.33 °, γ = 90.47 °
Li ×1 at 0.5060 0.0702 0.2114; neighbours 6 O at 1.97–2.16 Å
Li ×1 at 0.0013 0.5653 0.2200; neighbours 6 O at 2.00–2.24 Å
Li ×1 at 0.4946 0.0715 0.7113; neighbours 6 O at 1.95–2.21 Å
V ×1 at 0.0080 0.0124 0.9927; neighbours 6 O at 1.69–2.17 Å, 1 V at 2.84 Å
V ×1 at 0.4844 0.4913 0.4962; neighbours 6 O at 1.71–2.09 Å
V ×1 at 0.9931 0.0009 0.4804; neighbours 6 O at 1.69–2.26 Å, 1 V at 2.86 Å
V ×1 at 0.5161 0.5058 0.0063; neighbours 6 O at 1.67–2.12 Å
V ×1 at 0.0033 0.5962 0.7122; neighbours 6 O at 1.90–2.04 Å, 2 V at 2.84 Å
O ×1 at 0.2920 0.7808 0.5920; neighbours 3 V at 1.88–2.10 Å, 1 Li at 1.95 Å
O ×1 at 0.1271 0.9635 0.2659; neighbours 2 V at 1.69–2.11 Å, 2 Li at 2.00–2.18 Å
O ×1 at 0.3116 0.1512 0.9578; neighbours 2 V at 1.69–2.12 Å, 2 Li at 2.02–2.16 Å
O ×1 at 0.1782 0.2802 0.5901; neighbours 3 V at 1.84–2.03 Å, 1 Li at 2.15 Å
O ×1 at 0.8132 0.2670 0.0799; neighbours 2 V at 1.73–2.04 Å, 2 Li at 2.00–2.12 Å
O ×1 at 0.3823 0.4609 0.2705; neighbours 2 V at 1.71–2.07 Å, 2 Li at 2.00–2.16 Å
O ×1 at 0.6429 0.4587 0.7583; neighbours 3 V at 1.91–2.08 Å, 1 Li at 2.16 Å
O ×1 at 0.1711 0.6481 0.9481; neighbours 3 V at 1.90–2.09 Å, 1 Li at 2.24 Å
O ×1 at 0.8292 0.6596 0.4688; neighbours 3 V at 1.93–2.02 Å, 1 Li at 2.02 Å
O ×1 at 0.6868 0.7708 0.0841; neighbours 2 V at 1.67–2.17 Å, 2 Li at 1.97–2.19 Å
O ×1 at 0.8660 0.9579 0.7732; neighbours 3 V at 1.74–2.26 Å, 1 Li at 1.99 Å
O ×1 at 0.6926 0.1469 0.4509; neighbours 2 V at 1.70–2.09 Å, 2 Li at 1.97–2.21 Å
Volume 188.6 Å³ per formula unit, formation energy -2.455 eV/atom

---

### Na6CuH26P4O30
Space group P1 (No. 1), 67 atoms in the conventional cell
Cell: a = 8.021 Å, b = 8.244 Å, c = 13.533 Å, α = 98.04 °, β = 95.27 °, γ = 118.90 °
Na: neighbours 4 to 6 O at 2.19–3.04 Å
Cu: neighbours 4 O at 1.91–1.97 Å
P: neighbours 4 O at 1.47–1.73 Å
H: neighbours 0 to 1 O at 0.96–0.99 Å
O: neighbours 0 to 2 P at 1.47–1.73 Å, 0 to 1 Cu at 1.91–1.97 Å, 0 to 3 Na at 2.19–3.04 Å, 0 to 1 O at 1.21–1.46 Å, 0 to 2 H at 0.96–0.99 Å
Volume 762.5 Å³ per formula unit, formation energy -1.105 eV/atom

---

### Sn2WO5
Space group P2_1/c (No. 14), 64 atoms in the conventional cell
Cell: a = 7.965 Å, b = 13.737 Å, c = 10.633 Å, β = 114.15 °
Sn ×4 at 0.0897 0.1027 0.2737; neighbours 4 O at 2.11–2.71 Å
Sn ×4 at 0.4467 0.8480 0.3873; neighbours 5 O at 2.14–2.93 Å
Sn ×4 at 0.7680 0.6495 0.5406; neighbours 5 O at 2.16–2.85 Å
Sn ×4 at 0.3111 0.6022 0.1981; neighbours 5 O at 2.12–2.77 Å
W ×4 at 0.7202 0.1687 0.9675; neighbours 6 O at 1.72–2.27 Å
W ×4 at 0.0610 0.1743 0.6060; neighbours 6 O at 1.75–2.22 Å
O ×4 at 0.8046 0.3843 0.6552; neighbours 1 W at 1.97 Å, 2 Sn at 2.11 Å
O ×4 at 0.8055 0.1819 0.5634; neighbours 2 W at 1.90–2.27 Å, 2 Sn at 2.31–2.77 Å
O ×4 at 0.2706 0.2188 0.5830; neighbours 1 W at 1.89 Å, 2 Sn at 2.18–2.33 Å
O ×4 at 0.8796 0.7425 0.7200; neighbours 1 W at 1.95 Å, 2 Sn at 2.14–2.16 Å
O ×4 at 0.0214 0.8222 0.9831; neighbours 2 W at 1.91–2.22 Å, 2 Sn at 2.37–2.71 Å
O ×4 at 0.9751 0.1211 0.4209; neighbours 1 W at 1.94 Å, 2 Sn at 2.12 Å
O ×4 at 0.6668 0.2621 0.2959; neighbours 1 W at 1.94 Å, 2 Sn at 2.14–2.20 Å
O ×4 at 0.5121 0.2847 0.4921; neighbours 1 W at 1.89 Å, 2 Sn at 2.17–2.30 Å
O ×4 at 0.8629 0.5647 0.8058; neighbours 1 W at 1.75 Å, 2 Sn at 2.67–2.85 Å
O ×4 at 0.3547 0.9401 0.1182; neighbours 1 W at 1.72 Å, 1 Sn at 2.93 Å
Volume 132.7 Å³ per formula unit, formation energy -1.850 eV/atom